Relaxed crystal structures (calculated, machine-learned potential, ±0.7 kcal/mol per atom)

CuAgTe2
Space group Pmm2 (No. 25), 4 atoms in the conventional cell
Cell: a = 3.113 Å, b = 4.253 Å, c = 7.065 Å
Cu ×1; neighbours 4 Te at 2.66–2.99 Å, 4 Ag at 2.77 Å, 2 Cu at 3.11 Å
Ag ×1; neighbours 4 Te at 2.72–2.90 Å, 4 Cu at 2.77 Å, 2 Ag at 3.11 Å
Te ×1; neighbours 2 Ag at 2.72 Å, 2 Cu at 2.99 Å, 2 Te at 3.11 Å
Te ×1; neighbours 2 Cu at 2.66 Å, 2 Ag at 2.90 Å, 2 Te at 3.11 Å
Volume 93.5 Å³ per formula unit, formation energy -4 kcal/mol

---

FeOF
Space group Pm (No. 6), 36 atoms in the conventional cell
Cell: a = 9.232 Å, b = 3.033 Å, c = 13.895 Å, β = 90.24 °
Fe ×1; neighbours 3 O at 1.89 Å, 3 F at 2.07–2.10 Å
Fe ×1; neighbours 1 O at 1.84 Å, 5 F at 1.97–2.01 Å
Fe ×1; neighbours 2 O at 1.90 Å, 4 F at 1.96–2.06 Å
Fe ×1; neighbours 3 O at 1.80–1.90 Å, 3 F at 2.14–2.26 Å
Fe ×1; neighbours 3 O at 1.90–1.93 Å, 3 F at 2.04–2.06 Å
Fe ×1; neighbours 3 O at 1.86–1.89 Å, 3 F at 2.10–2.16 Å
Fe ×1; neighbours 3 O at 1.88–1.91 Å, 3 F at 2.04–2.14 Å
Fe ×1; neighbours 6 O at 1.97–1.99 Å
Fe ×1; neighbours 3 O at 1.86–1.90 Å, 3 F at 2.08–2.15 Å
Fe ×1; neighbours 3 O at 1.84–1.92 Å, 3 F at 2.07–2.20 Å
Fe ×1; neighbours 3 O at 1.85–1.88 Å, 3 F at 2.13–2.19 Å
Fe ×1; neighbours 3 O at 1.81–1.92 Å, 3 F at 2.10–2.20 Å
O ×1; neighbours 3 Fe at 1.90 Å
O ×1; neighbours 3 Fe at 1.89 Å
O ×1; neighbours 3 Fe at 1.89 Å
O ×1; neighbours 3 Fe at 1.84–1.93 Å
O ×1; neighbours 3 Fe at 1.86–1.99 Å
O ×1; neighbours 3 Fe at 1.80–1.99 Å
O ×1; neighbours 3 Fe at 1.88–1.92 Å
O ×1; neighbours 3 Fe at 1.81–1.97 Å
O ×1; neighbours 3 Fe at 1.85–1.90 Å
O ×1; neighbours 3 Fe at 1.84–1.99 Å
O ×1; neighbours 3 Fe at 1.88–1.91 Å
O ×1; neighbours 3 Fe at 1.86–1.92 Å
F ×1; neighbours 3 Fe at 1.97–2.26 Å
F ×1; neighbours 3 Fe at 1.96–2.16 Å
F ×1; neighbours 3 Fe at 2.04–2.14 Å
F ×1; neighbours 3 Fe at 2.06–2.15 Å
F ×1; neighbours 3 Fe at 2.04–2.14 Å
F ×1; neighbours 3 Fe at 2.08–2.10 Å
F ×1; neighbours 3 Fe at 1.97–2.20 Å
F ×1; neighbours 3 Fe at 2.07–2.10 Å
F ×1; neighbours 3 Fe at 2.02–2.13 Å
F ×1; neighbours 3 Fe at 2.07–2.10 Å
F ×1; neighbours 3 Fe at 2.01–2.19 Å
F ×1; neighbours 3 Fe at 2.06–2.20 Å
Volume 32.4 Å³ per formula unit, formation energy -144 kcal/mol

---

Reactions of solids, 0 K

3 Ag2Te + Y2Se3 = 3 Ag2Se + Y2Te3   223 ± 40 kJ/mol
2 Lu2O3 + 3 ZrBr4 = 4 LuBr3 + 3 ZrO2   -447 ± 40 kJ/mol
2 Ag3N + 3 CaTe = 3 Ag2Te + Ca3N2   -46 ± 50 kJ/mol
2 K2Se + HfTe2 = 2 K2Te + HfSe2   -103 ± 30 kJ/mol
2 Al2O3 + Hf3N4 = 4 AlN + 3 HfO2   -64 ± 60 kJ/mol
3 Ag2S + Sc2Te3 = 3 Ag2Te + Sc2S3   -387 ± 40 kJ/mol
Na3N + ScI3 = 3 NaI + ScN   -860 ± 30 kJ/mol
4 RbBr + ZrF4 = 4 RbF + ZrBr4   546 ± 9 kJ/mol
3 CaF2 + 2 LuI3 = 3 CaI2 + 2 LuF3   -165 ± 12 kJ/mol
3 KF + GaBr3 = 3 KBr + GaF3   -218 ± 7 kJ/mol

---

Crystal structures of AgSbTe2 (±0.6 kcal/mol)

A) P-3m1, 110.6 Å³ per formula unit, energy above the lowest 2.4 kcal/mol
   Ag: 6 Te at 2.98 Å, 2 Sb at 3.53 Å
   Sb: 6 Te at 3.07 Å, 2 Ag at 3.53 Å
   Te: 3 Ag at 2.98 Å, 3 Sb at 3.07 Å
B) Amm2, 109.8 Å³ per formula unit, energy above the lowest 14.0 kcal/mol
   Ag: 3 Te at 2.78–2.97 Å, 1 Sb at 2.78 Å, 2 Ag at 3.08 Å
   Sb: 1 Ag at 2.78 Å, 3 Te at 3.00–3.06 Å, 2 Sb at 3.08 Å
   Te: 1 to 2 Ag at 2.78–2.97 Å, 1 to 2 Sb at 3.00–3.06 Å, 2 Te at 3.08 Å
C) P4mm, 113.4 Å³ per formula unit, energy above the lowest 3.7 kcal/mol
   Ag: 6 Te at 2.84–3.51 Å
   Sb: 5 Te at 2.75–3.02 Å
   Te: 2 to 4 Ag at 2.84–3.51 Å, 1 to 4 Sb at 2.75–3.02 Å
D) P4/mmm, 108.2 Å³ per formula unit, energy above the lowest 16.3 kcal/mol
   Ag: 4 Te at 2.99–3.01 Å, 2 Sb at 3.01 Å
   Sb: 2 Sb at 2.99 Å, 0 to 4 Ag at 3.01 Å, 0 to 4 Te at 3.01 Å
   Te: 0 to 4 Ag at 2.99–3.01 Å, 0 to 2 Sb at 3.01 Å, 2 to 6 Te at 2.99–3.01 Å
E) P4_2/mmc, 108.0 Å³ per formula unit, energy above the lowest 15.5 kcal/mol
   Ag: 2 Sb at 3.00 Å, 4 Te at 2.95–3.00 Å
   Sb: 0 to 4 Ag at 3.00 Å, 2 Sb at 3.00 Å, 0 to 4 Te at 3.00–3.05 Å
   Te: 2 to 6 Te at 3.00 Å, 0 to 3 Ag at 2.95–3.00 Å, 0 to 2 Sb at 3.00–3.05 Å
F) P4/mmm, 109.8 Å³ per formula unit, energy above the lowest 11.8 kcal/mol
   Ag: 6 Te at 2.72–3.07 Å
   Sb: 6 Te at 2.77–3.28 Å
   Te: 0 to 6 Sb at 2.77–3.28 Å, 0 to 6 Ag at 2.72–3.07 Å
G) R-3m, 108.7 Å³ per formula unit, energy above the lowest 0.0 kcal/mol
   Ag: 6 Te at 2.96 Å
   Sb: 6 Te at 3.06 Å
   Te: 3 Ag at 2.96 Å, 3 Sb at 3.06 Å

---

Reactions of solids, 0 K

3 Ag2Te + Be3N2 = 2 Ag3N + 3 BeTe   10.51 ± 0.5 eV
2 ScBr3 + Gd2Se3 = Sc2Se3 + 2 GdBr3   -1.09 ± 0.4 eV
Ga2S3 + 2 GdN = 2 GaN + Gd2S3   -3.38 ± 0.3 eV

---

Mixtures of solids and their lowest-energy products at 0 K

Ag2Te + W: no products of lower energy found
SmF3 + Zr: no products of lower energy found
YbF3 + Mo: no products of lower energy found
Ho2O3 + W: no products of lower energy found
3 EuF2 + AsF3 → As + 3 EuF3   −81 ± 6 kcal/mol
CuF2 + SiF4: no products of lower energy found

---

Crystal structures of Ag5Te2Cl (±5 kJ/mol)

1) P2_1/c, 177.2 Å³ per formula unit, energy above the lowest 0.0 kJ/mol; a = 19.195 Å, b = 7.623 Å, c = 19.382 Å, β = 90.8 °
   Ag: 0 to 2 Cl at 2.61–2.96 Å, 2 to 4 Te at 2.73–3.48 Å, 1 to 8 Ag at 2.80–3.51 Å
   Te: 7 to 8 Ag at 2.73–3.48 Å
   Cl: 5 Ag at 2.61–2.96 Å

2) Pnma, 178.1 Å³ per formula unit, energy above the lowest 0.6 kJ/mol; a = 7.544 Å, b = 13.840 Å, c = 13.648 Å
   Ag: 0 to 2 Cl at 2.71–2.88 Å, 2 to 4 Te at 2.73–3.50 Å, 1 to 7 Ag at 2.84–3.42 Å
   Te: 5 to 8 Ag at 2.73–3.50 Å
   Cl: 5 Ag at 2.71–2.88 Å

---

Crystal structures of AgTeO3 (±3 kJ/mol)

A) P2_1/c, 73.4 Å³ per formula unit, relative energy 1.2 kJ/mol
   Ag: 4 O at 2.25–2.61 Å
   Te: 5 to 6 O at 1.85–2.39 Å
   O: 1 to 2 Te at 1.85–2.39 Å, 0 to 4 Ag at 2.25–2.61 Å
B) P2_1/c, 67.1 Å³ per formula unit, relative energy 0.0 kJ/mol
   Ag: 6 to 7 O at 2.39–2.74 Å
   Te: 4 to 6 O at 1.84–2.20 Å
   O: 1 to 2 Te at 1.84–2.20 Å, 1 to 3 Ag at 2.39–2.74 Å
C) P2_1/m, 67.6 Å³ per formula unit, relative energy 0.1 kJ/mol
   Ag: 4 to 6 O at 2.24–2.73 Å
   Te: 5 to 6 O at 1.83–2.38 Å
   O: 1 to 2 Te at 1.83–2.38 Å, 1 to 3 Ag at 2.24–2.73 Å

---

Crystal structures of AgBiTe2

1) P-3m1, 113.5 Å³ per formula unit, energy above the lowest 26.5 kJ/mol
   Ag: 6 Te at 2.85–3.01 Å
   Ag: 6 Te at 2.94 Å
   Bi: 6 Te at 3.11–3.27 Å
   Bi: 6 Te at 3.16 Å
   Te: 6 Bi at 3.16–3.27 Å
   Te: 6 Ag at 2.85–2.94 Å
   Te: 3 Ag at 3.01 Å, 3 Bi at 3.11 Å

2) R-3m, 113.3 Å³ per formula unit, energy above the lowest 0.0 kJ/mol
   Ag: 6 Te at 2.97 Å
   Bi: 6 Te at 3.14 Å
   Te: 3 Ag at 2.97 Å, 3 Bi at 3.14 Å

3) P4mm, 119.7 Å³ per formula unit, energy above the lowest 28.2 kJ/mol
   Ag: 5 Te at 2.85–3.05 Å
   Bi: 5 Te at 2.84–3.08 Å
   Te: 1 Ag at 2.85 Å, 4 Bi at 3.08 Å
   Te: 1 Bi at 2.84 Å, 4 Ag at 3.05 Å

---

Median bond lengths in relaxed crystals

- Ag–Te: neighbours 4, average length, median 2.76 Å, average length, middle 80% 2.74–2.78 Å, crystals 26, example Ag3Hg2In3Te8
- Ag–Te: neighbours 6, average length, median 3.01 Å, average length, middle 80% 2.88–3.08 Å, crystals 12, example AgBiTe2

---

Mixtures of solids and their lowest-energy products at 0 K

Ag2Te + EuTe: no products of lower energy found

Bi2O3 + 2 Lu → 2 Bi + Lu2O3
Formation energies (kcal/mol): Bi2O3 -136.6; Lu 0.0; Bi 0.0; Lu2O3 -458.3.
ΔE = 2×(0.0) + 1×(-458.3) − 1×(-136.6) − 2×(0.0) ≈ -322 ± 3 kcal/mol

4 CoS + 4 P2S3 → P2S5 + P2S7 + 4 CoPS
Formation energies (kcal/mol): CoS -19.7; P2S3 -24.3; P2S5 -32.3; P2S7 -36.4; CoPS -45.1.
ΔE = 1×(-32.3) + 1×(-36.4) + 4×(-45.1) − 4×(-19.7) − 4×(-24.3) ≈ -73 ± 15 kcal/mol

ZnBr2 + BaBr2: no products of lower energy found

TlBr3 + CaBr2: no products of lower energy found

MgO + Ta: no products of lower energy found

MgO + W: no products of lower energy found

MnO2 + GeO2: no products of lower energy found

Gd2Se3 + Sc2Se3: no products of lower energy found

3 MoS2 + 4 Pm → 3 Mo + 2 Pm2S3
Formation energies (kcal/mol): MoS2 -66.4; Pm 0.0; Mo 0.0; Pm2S3 -272.2.
ΔE = 3×(0.0) + 2×(-272.2) − 3×(-66.4) − 4×(0.0) ≈ -345 ± 10 kcal/mol